Li2Cr3NbO8 polymorphs (calculated, ±7 meV/atom)

1) P4_332, 145.0 Å³ per formula unit, energy above the lowest 15 meV/atom
   Li: 4 O at 1.92–1.99 Å
   Nb: 6 O at 1.99 Å
   Cr: 6 O at 1.95–2.03 Å
   O: 1 Nb at 1.99 Å, 1 Li at 1.99 Å, 2 Cr at 2.00–2.03 Å
   O: 1 Li at 1.92 Å, 3 Cr at 1.95 Å

2) P6_3mc, 139.4 Å³ per formula unit, energy above the lowest 0 meV/atom
   Li: 4 O at 1.94–1.96 Å
   Li: 4 O at 1.74–1.94 Å
   Nb: 6 O at 1.94–2.07 Å
   Cr: 6 O at 1.93–2.05 Å
   O: 1 Li at 1.94 Å, 1 Nb at 1.94 Å, 2 Cr at 2.05 Å
   O: 1 Li at 1.96 Å, 2 Cr at 1.97 Å, 1 Nb at 2.07 Å
   O: 1 Li at 1.94 Å, 3 Cr at 1.94 Å
   O: 1 Li at 1.74 Å, 3 Cr at 1.93 Å

3) R-3m, 145.0 Å³ per formula unit, energy above the lowest 22 meV/atom
   Li: 4 O at 1.98 Å
   Nb: 6 O at 1.98 Å
   Cr: 6 O at 1.97–2.01 Å
   O: 3 Cr at 1.97 Å, 1 Li at 1.98 Å
   O: 1 Li at 1.98 Å, 1 Nb at 1.98 Å, 2 Cr at 2.01 Å

Li2Cr3P4O14 polymorphs (±15 kJ/mol)

a) P2_1/c, 259.8 Å³ per formula unit, relative energy 2.0 kJ/mol; a = 7.313 Å, b = 7.988 Å, c = 9.299 Å, β = 107.0 °
   Li: 4 O at 1.98–2.19 Å
   Cr: 5 to 6 O at 2.03–2.36 Å
   P: 4 O at 1.50–1.62 Å
   O: 1 to 2 P at 1.50–1.62 Å, 0 to 1 Li at 1.98–2.19 Å, 0 to 2 Cr at 2.03–2.36 Å

b) P-1, 256.1 Å³ per formula unit, relative energy 8.6 kJ/mol; a = 5.911 Å, b = 6.600 Å, c = 7.299 Å, α = 74.4 °, β = 77.7 °, γ = 70.5 °
   Li: 5 O at 1.98–2.36 Å
   Cr: 4 to 5 O at 2.03–2.37 Å
   P: 4 O at 1.50–1.61 Å
   O: 1 to 2 P at 1.50–1.61 Å, 0 to 2 Cr at 2.03–2.37 Å, 0 to 1 Li at 1.98–2.36 Å

c) P-1, 257.7 Å³ per formula unit, relative energy 0.0 kJ/mol; a = 5.370 Å, b = 6.364 Å, c = 16.157 Å, α = 92.5 °, β = 96.7 °, γ = 109.4 °
   Li: 4 O at 1.91–2.33 Å
   Cr: 5 O at 1.99–2.38 Å
   P: 4 O at 1.49–1.62 Å
   O: 1 to 2 P at 1.49–1.62 Å, 0 to 2 Cr at 1.99–2.38 Å, 0 to 3 Li at 1.91–2.33 Å

Li2Cr3WO8 polymorphs (±2 kcal/mol)

1) P4_32_12, 144.1 Å³ per formula unit, relative energy 3.1 kcal/mol
   Li: 4 O at 1.93–2.02 Å
   Cr: 6 O at 1.94–2.05 Å
   Cr: 6 O at 1.95–2.04 Å
   W: 6 O at 1.93–2.00 Å
   O: 1 Li at 1.97 Å, 2 Cr at 1.99–2.01 Å, 1 W at 2.00 Å
   O: 1 W at 1.93 Å, 1 Li at 2.02 Å, 2 Cr at 2.04 Å
   O: 1 Li at 1.93 Å, 3 Cr at 1.94–1.96 Å
   O: 1 Li at 1.97 Å, 2 Cr at 1.97–2.01 Å, 1 W at 2.00 Å

2) C2/c, 144.1 Å³ per formula unit, relative energy 4.7 kcal/mol
   Li: 4 O at 1.95–2.01 Å
   Cr: 6 O at 1.97–2.04 Å
   Cr: 6 O at 1.97–2.03 Å
   W: 6 O at 1.93–2.00 Å
   O: 1 Li at 1.95 Å, 3 Cr at 1.97 Å
   O: 1 W at 1.93 Å, 1 Li at 2.01 Å, 2 Cr at 2.03 Å
   O: 1 Li at 1.96 Å, 2 Cr at 1.98 Å, 1 W at 2.00 Å
   O: 1 Li at 1.96 Å, 2 Cr at 1.99 Å, 1 W at 1.99 Å

3) P6_3mc, 138.3 Å³ per formula unit, relative energy 0.0 kcal/mol
   Li: 4 O at 1.92–1.96 Å
   Li: 4 O at 1.74–1.95 Å
   Cr: 6 O at 1.93–2.04 Å
   W: 6 O at 1.95–2.02 Å
   O: 1 W at 1.95 Å, 1 Li at 1.95 Å, 2 Cr at 2.04 Å
   O: 1 Li at 1.96 Å, 2 Cr at 1.99 Å, 1 W at 2.02 Å
   O: 1 Li at 1.92 Å, 3 Cr at 1.94 Å
   O: 1 Li at 1.74 Å, 3 Cr at 1.93 Å

Li2Cr4O13 polymorphs (±7 meV/atom)

a) P2_1/c, 262.9 Å³ per formula unit, relative energy 0 meV/atom; a = 8.535 Å, b = 8.921 Å, c = 14.238 Å, β = 104.1 °
   Li: 6 O at 2.03–2.41 Å
   Cr: 4 O at 1.58–1.84 Å
   O: 1 to 2 Cr at 1.58–1.84 Å, 0 to 2 Li at 2.03–2.41 Å
b) P2_1/c, 274.3 Å³ per formula unit, relative energy 3 meV/atom; a = 8.372 Å, b = 9.232 Å, c = 14.580 Å, β = 103.2 °
   Li: 6 O at 1.98–2.43 Å
   Cr: 4 O at 1.59–1.82 Å
   O: 1 to 2 Cr at 1.59–1.82 Å, 0 to 2 Li at 1.98–2.43 Å
c) C222_1, 272.3 Å³ per formula unit, relative energy 30 meV/atom; a = 7.282 Å, b = 16.753 Å, c = 8.926 Å
   Li: 5 O at 1.97–2.21 Å
   Cr: 4 O at 1.59–1.85 Å
   O: 1 to 2 Cr at 1.59–1.85 Å, 0 to 1 Li at 1.97–2.21 Å
d) P-1, 229.0 Å³ per formula unit, relative energy 59 meV/atom; a = 7.553 Å, b = 8.240 Å, c = 11.742 Å, α = 81.4 °, β = 72.1 °, γ = 85.1 °
   Li: 5 to 6 O at 1.91–2.46 Å
   Cr: 5 to 6 O at 1.56–2.56 Å
   O: 1 to 3 Cr at 1.56–2.56 Å, 0 to 3 Li at 1.91–2.46 Å